GB in Cmcm (No. 63): G = Cr, Mo and W (calculated, machine-learned potential, ±1.2 kcal/mol per atom)

| compound | a (Å) | b (Å) | c (Å) | volume per formula unit (Å³) | formation energy (kcal/mol) |
| --- | --- | --- | --- | --- | --- |
| CrB | 2.951 | 7.855 | 2.914 | 16.9 | -22 |
| MoB | 3.150 | 8.480 | 3.069 | 20.5 | -23 |
| WB | 3.171 | 8.456 | 3.071 | 20.6 | -16 |


ZCrTeO6 in P-31c (No. 163): Z = La, Pr, Nd, Sm, Eu, Gd, Tb, Dy, Ho, Er and Tm (±3 kJ/mol per atom)

compound,a (Å),c (Å),Z–O distance (Å),energy of formation (kJ/mol)
LaCrTeO6,5.150,10.358,2.44,-2063
PrCrTeO6,5.133,10.149,2.39,-2048
NdCrTeO6,5.129,10.069,2.38,-2051
SmCrTeO6,5.119,9.945,2.35,-2051
EuCrTeO6,5.115,9.901,2.34,-1964
GdCrTeO6,5.114,9.828,2.33,-2054
TbCrTeO6,5.108,9.759,2.31,-2063
DyCrTeO6,5.103,9.706,2.30,-2073
HoCrTeO6,5.099,9.643,2.28,-2077
ErCrTeO6,5.094,9.601,2.27,-2081
TmCrTeO6,5.090,9.544,2.26,-2078


JC6O6 in Pnma (No. 62): J = Cr, Mo and W (±0.03 eV/atom)

| compound | a (Å) | b (Å) | c (Å) | volume per formula unit (Å³) | J–C distance (Å) | formation energy (eV/atom) |
| --- | --- | --- | --- | --- | --- | --- |
| CrC6O6 | 11.393 | 10.831 | 6.154 | 189.9 | 1.90 | -0.832 |
| MoC6O6 | 11.653 | 11.150 | 6.309 | 205.0 | 2.05 | -0.797 |
| WC6O6 | 11.621 | 11.164 | 6.308 | 204.6 | 2.05 | -0.776 |


XCl3 in R-3 (No. 148): X = Sc, V, Cr and Fe (±0.03 eV per atom)

| compound | a (Å) | c (Å) | volume per formula unit (Å³) | X–Cl distance (Å) | formation energy from the elements (eV per formula unit) |
| --- | --- | --- | --- | --- | --- |
| ScCl3 | 6.346 | 17.587 | 102.2 | 2.48 | -9.86 |
| VCl3 | 6.024 | 17.262 | 90.4 | 2.37 | -6.12 |
| CrCl3 | 5.943 | 17.196 | 87.7 | 2.34 | -5.73 |
| FeCl3 | 6.040 | 17.249 | 90.8 | 2.37 | -4.24 |


CrG2Al in Fm-3m (No. 225): G = Fe, Co, Ni and Cu (±0.05 eV/atom)

| compound | a (Å) | volume per formula unit (Å³) | G–Al distance (Å) | formation energy from the elements (eV/atom) |
| --- | --- | --- | --- | --- |
| CrFe2Al | 5.689 | 46.0 | 2.46 | -0.084 |
| CrCo2Al | 5.712 | 46.6 | 2.47 | -0.207 |
| CrNi2Al | 5.777 | 48.2 | 2.50 | -0.248 |
| CrCu2Al | 5.935 | 52.3 | 2.57 | -0.002 |


X3Cr in Pm-3m (No. 221): X = Li, K and Rb (±0.05 eV per atom)

compound  a (Å)  X–Cr distance (Å)  formation energy (eV per formula unit)
Li3Cr     4.178  2.95               1.42
K3Cr      5.831  4.12               2.49
Rb3Cr     6.154  4.35               2.58